## Crystal structures (computed, machine-learned potential, ±0.05 eV/atom)

### Rb2AgI3
Space group Pnma (No. 62), 24 atoms in the conventional cell
Cell: a = 10.129 Å, b = 4.837 Å, c = 19.722 Å
Rb ×4 at 0.9241 0.7500 0.2119; neighbours 7 I at 3.62–3.78 Å
Rb ×4 at 0.2480 0.7500 0.5415; neighbours 7 I at 3.57–3.77 Å
Ag ×4 at 0.3644 0.7500 0.8642; neighbours 4 I at 2.82–2.87 Å
I ×4 at 0.3093 0.7500 0.7232; neighbours 1 Ag at 2.84 Å, 5 Rb at 3.62–3.64 Å
I ×4 at 0.1153 0.7500 0.9286; neighbours 1 Ag at 2.82 Å, 5 Rb at 3.57–3.77 Å
I ×4 at 0.0003 0.7500 0.3996; neighbours 2 Ag at 2.87 Å, 4 Rb at 3.68–3.78 Å
Volume 241.6 Å³ per formula unit, formation energy -1.276 eV/atom

### TaNbMo
Space group Fmm2 (No. 42), 12 atoms in the conventional cell
Cell: a = 3.225 Å, b = 4.687 Å, c = 13.488 Å
Ta ×4 at 0.0000 0.5000 0.8375; neighbours 4 Mo at 2.72–3.21 Å, 6 Ta at 2.84–3.23 Å, 4 Nb at 2.86–3.33 Å
Nb ×4 at 0.5000 0.5000 0.6625; neighbours 4 Mo at 2.72–3.21 Å, 6 Nb at 2.84–3.23 Å, 4 Ta at 2.86–3.33 Å
Mo ×4 at 0.5000 0.5000 0.9999; neighbours 4 Ta at 2.72–3.21 Å, 4 Nb at 2.72–3.21 Å, 6 Mo at 2.84–3.23 Å
Volume 51.0 Å³ per formula unit, formation energy -0.060 eV/atom